Relaxed crystal structure (calculated, from a machine-learned potential, ±0.03 eV per atom)

### MgPrS3
Space group P-1 (No. 2), 10 atoms in the conventional cell
Cell: a = 6.025 Å, b = 6.611 Å, c = 7.513 Å, α = 115.38 °, β = 101.45 °, γ = 103.95 °
Pr ×2; neighbours 7 S at 2.74–3.07 Å
Mg ×2; neighbours 5 S at 2.44–2.60 Å
S ×2; neighbours 2 Mg at 2.48–2.60 Å, 2 Pr at 2.89–2.92 Å
S ×2; neighbours 1 Mg at 2.51 Å, 3 Pr at 2.90–3.07 Å
S ×2; neighbours 2 Mg at 2.44–2.47 Å, 2 Pr at 2.74–2.82 Å
Volume 123.2 Å³ per formula unit, formation energy −7.63 eV per formula unit